Relaxed crystal structures (calculated, from a machine-learned potential, ±0.7 kcal/mol per atom)

Ba3NiF12
Space group P1 (No. 1), 16 atoms in the conventional cell
Cell: a = 5.902 Å, b = 6.951 Å, c = 7.103 Å, α = 76.07 °, β = 65.74 °, γ = 89.13 °
Ba ×1 at 0.8600 0.4261 0.0605; neighbours 8 F at 2.49–3.32 Å
Ba ×1 at 0.2656 0.9692 0.2631; neighbours 11 F at 2.56–3.44 Å
Ba ×1 at 0.5500 0.0142 0.6582; neighbours 11 F at 2.53–3.28 Å
Ni ×1 at 0.8998 0.9368 0.9772; neighbours 6 F at 1.98–2.03 Å
F ×1 at 0.4601 0.2552 0.3566; neighbours 3 Ba at 2.49–2.65 Å
F ×1 at 0.7062 0.8992 0.2967; neighbours 1 Ni at 2.03 Å, 3 Ba at 2.67–3.25 Å
F ×1 at 0.5214 0.4669 0.6064; neighbours 1 Ba at 3.09 Å
F ×1 at 0.0899 0.9234 0.6740; neighbours 1 Ni at 2.00 Å, 3 Ba at 2.60–3.28 Å
F ×1 at 0.4708 0.5459 0.7830; neighbours 2 Ba at 3.15–3.32 Å
F ×1 at 0.9394 0.2178 0.3627; neighbours 3 Ba at 2.50–2.56 Å
F ×1 at 0.6350 0.7531 0.9913; neighbours 1 Ni at 1.99 Å, 3 Ba at 2.66–2.93 Å
F ×1 at 0.9764 0.5858 0.5811; neighbours 2 Ba at 3.03–3.10 Å
F ×1 at 0.1590 0.1473 0.9372; neighbours 1 Ni at 2.02 Å, 3 Ba at 2.66–2.68 Å
F ×1 at 0.1600 0.4629 0.4830; neighbours 1 Ba at 3.44 Å
F ×1 at 0.6861 0.1541 0.9227; neighbours 1 Ni at 2.02 Å, 3 Ba at 2.69–2.71 Å
F ×1 at 0.1202 0.7420 0.0461; neighbours 1 Ni at 1.98 Å, 3 Ba at 2.66–3.08 Å
Volume 256.7 Å³ per formula unit, formation energy -995 kcal/mol

K7Si8Te20
Space group Pc (No. 7), 70 atoms in the conventional cell
Cell: a = 10.513 Å, b = 14.346 Å, c = 17.547 Å, β = 104.01 °
K ×2 at 0.7966 0.0886 0.8273; neighbours 9 Te at 3.45–4.15 Å, 1 K at 4.49 Å
K ×2 at 0.4483 0.1652 0.9199; neighbours 6 Te at 3.34–3.92 Å, 2 K at 4.49–4.77 Å
K ×2 at 0.6735 0.7196 0.9313; neighbours 7 Te at 3.47–4.05 Å, 2 K at 4.44–4.91 Å
K ×2 at 0.2840 0.3927 0.6801; neighbours 7 Te at 3.45–4.04 Å, 1 Si at 3.91 Å, 1 K at 4.48 Å
K ×2 at 0.7034 0.7008 0.6570; neighbours 6 Te at 3.45–3.91 Å, 3 K at 3.98–4.91 Å
K ×2 at 0.0471 0.6512 0.6070; neighbours 1 Si at 3.38 Å, 6 Te at 3.44–3.80 Å, 2 K at 3.98–4.48 Å
K ×2 at 0.2654 0.1780 0.3980; neighbours 7 Te at 3.42–3.78 Å, 1 K at 4.44 Å
Si ×2 at 0.2632 0.9802 0.6230; neighbours 4 Te at 2.46–2.56 Å
Si ×2 at 0.8322 0.9408 0.5923; neighbours 2 Si at 2.36 Å, 2 Te at 2.44–2.48 Å
Si ×2 at 0.9521 0.0799 0.5894; neighbours 1 Si at 2.37 Å, 3 Te at 2.52–2.54 Å
Si ×2 at 0.6444 0.0371 0.5605; neighbours 1 Si at 2.36 Å, 3 Te at 2.45–2.58 Å
Si ×2 at 0.0299 0.5441 0.9235; neighbours 1 Si at 2.32 Å, 3 Te at 2.47–2.61 Å
Si ×2 at 0.3532 0.5445 0.9443; neighbours 1 Si at 2.32 Å, 3 Te at 2.42–2.62 Å
Si ×2 at 0.2020 0.4447 0.9786; neighbours 2 Si at 2.32 Å, 1 Te at 2.61 Å, 1 K at 3.38 Å
Si ×2 at 0.6134 0.4049 0.8413; neighbours 4 Te at 2.41–2.59 Å, 1 K at 3.91 Å
Te ×2 at 0.9877 0.8904 0.9537; neighbours 1 Si at 2.53 Å, 1 Te at 2.76 Å, 3 K at 3.44–4.05 Å
Te ×2 at 0.5540 0.9458 0.9186; neighbours 1 Si at 2.45 Å, 4 K at 3.34–3.90 Å
Te ×2 at 0.9329 0.3241 0.7835; neighbours 2 Te at 2.78–2.90 Å, 1 K at 3.82 Å
Te ×2 at 0.1956 0.3295 0.8629; neighbours 1 Si at 2.61 Å, 1 Te at 2.78 Å, 2 K at 3.51–3.66 Å
Te ×2 at 0.7753 0.8190 0.1211; neighbours 2 Si at 2.52–2.56 Å, 2 K at 3.54–3.81 Å
Te ×2 at 0.1747 0.8778 0.1768; neighbours 2 Si at 2.52–2.54 Å, 1 K at 4.04 Å
Te ×2 at 0.1511 0.0433 0.9777; neighbours 1 Si at 2.56 Å, 1 Te at 2.76 Å, 3 K at 3.78–4.06 Å
Te ×2 at 0.8583 0.4110 0.9158; neighbours 2 Si at 2.59–2.61 Å, 2 Te at 2.90–3.03 Å, 1 K at 3.57 Å
Te ×2 at 0.5197 0.4061 0.9612; neighbours 2 Si at 2.53–2.62 Å, 1 Te at 3.14 Å, 2 K at 3.57–3.83 Å
Te ×2 at 0.5622 0.2652 0.7634; neighbours 1 Si at 2.41 Å, 3 K at 3.46–3.55 Å
Te ×2 at 0.5649 0.5597 0.7770; neighbours 1 Si at 2.49 Å, 1 Te at 2.96 Å, 3 K at 3.48–3.86 Å
Te ×2 at 0.2174 0.8427 0.6963; neighbours 1 Si at 2.46 Å, 2 K at 3.44–3.46 Å
Te ×2 at 0.5116 0.9646 0.6513; neighbours 2 Si at 2.55–2.58 Å, 1 K at 4.15 Å
Te ×2 at 0.7710 0.4802 0.5423; neighbours 3 Te at 2.87–3.14 Å, 3 K at 3.48–3.91 Å
Te ×2 at 0.2980 0.4045 0.2973; neighbours 1 Si at 2.61 Å, 2 Te at 2.96–3.09 Å, 3 K at 3.55–3.80 Å
Te ×2 at 0.0187 0.3520 0.3101; neighbours 1 Si at 2.47 Å, 1 Te at 3.09 Å, 3 K at 3.65–3.80 Å
Te ×2 at 0.8063 0.8059 0.5052; neighbours 1 Si at 2.44 Å, 4 K at 3.45–3.72 Å
Te ×2 at 0.9073 0.8983 0.7332; neighbours 1 Si at 2.48 Å, 2 K at 3.53–3.61 Å
Te ×2 at 0.4368 0.3304 0.5347; neighbours 1 Si at 2.42 Å, 3 K at 3.42–3.49 Å
Te ×2 at 0.9898 0.3628 0.5374; neighbours 1 Si at 2.52 Å, 1 Te at 2.87 Å, 2 K at 3.50–3.59 Å
Volume 1283.9 Å³ per formula unit, formation energy -288 kcal/mol